# Average Na voltages between lowest structures, 0 K (calculated, ±0.13 V)

composition without Na	step	Na per unit of it	voltage against Na metal (V)
MgMn2O4	MgMn2O4 to NaMgMn2O4	0 to 1	1.76
MgNi5O10	Na2MgNi5O10 to Na4MgNi5O10	2 to 4	2.86


composition without Na,step,Na per unit of it,voltage against Na metal (V),± (V)
Mn2FeP3O12,Mn2FeP3O12 to Na2Mn2FeP3O12,0 to 2,3.95,0.14
Mn2O3,Mn2O3 to Na2Mn2O3,0 to 2,1.25,0.12
Mn3O4,Mn3O4 to NaMn3O4,0 to 1,1.67,0.13
Mn6P7O24,Mn6P7O24 to NaMn6P7O24,0 to 1,4.18,0.3
Mn7O12,Mn7O12 to NaMn7O12,0 to 1,3.67,0.18
MoO3,MoO3 to NaMoO3,0 to 1,2.81,0.12


# Average Na voltages between lowest structures, 0 K (±0.17 V)

MoP2O7: step MoP2O7 to NaMo2P4O14; Na per unit of it 0 to 0.5; voltage against Na metal 3.43 V. MoP2O7: step NaMo2P4O14 to NaMoP2O7; Na per unit of it 0.5 to 1; voltage against Na metal 2.97 V. MoP2O8: step MoP2O8 to NaMoP2O8; Na per unit of it 0 to 1; voltage against Na metal 3.70 V. Mo2P3O12: step Mo2P3O12 to NaMo2P3O12; Na per unit of it 0 to 1; voltage against Na metal 3.25 V. Mo2P3O13: step Mo2P3O13 to NaMo2P3O13; Na per unit of it 0 to 1; voltage against Na metal 4.02 V.


composition without Na  step                     Na per unit of it  voltage against Na metal (V)  ± (V)
Mo3P3O16                Mo3P3O16 to NaMo3P3O16   0 to 1             4.03                          0.2
Mo4P5O24                Mo4P5O24 to Na3Mo4P5O24  0 to 3             3.71                          0.14
NbO2                    NbO2 to NaNbO2           0 to 1             1.65                          0.12
Nb2P3O12                Nb2P3O12 to NaNb4P6O24   0 to 0.5           2.29                          0.3


composition without Na  step                        Na per unit of it  voltage against Na metal (V)  ± (V)
NiCPO7                  Na5Ni2C2P2O14 to Na3NiCPO7  2.5 to 3           4.42                          0.2
NiO2                    Na2Ni7O14 to Na2Ni5O10      0.29 to 0.4        3.89                          0.2
NiO2                    Na2Ni5O10 to NaNi2O4        0.4 to 0.5         3.26                          0.3
NiO2                    NaNi2O4 to Na5Ni9O18        0.5 to 0.56        2.84                          0.4
NiO2                    Na5Ni9O18 to Na4Ni5O10      0.56 to 0.8        2.78                          0.16
NiO2                    Na4Ni5O10 to NaNiO2         0.8 to 1           2.60                          0.18
NiO2                    NaNiO2 to Na2NiO2           1 to 2             1.68                          0.12
NiO2                    Na2NiO2 to Na3NiO2          2 to 3             0.41                          0.13


# Average Na voltages between lowest structures, 0 K (±0.14 V)

composition without Na,step,Na per unit of it,voltage against Na metal (V)
NiO3,Na2NiO3 to Na3NiO3,2 to 3,1.62
NiO4,Na4NiO4 to Na5NiO4,4 to 5,2.07
Ni2O5,Na2Ni2O5 to Na3Ni2O5,2 to 3,2.73